# Coordination of Ge by Se alone, 179 crystal sites (calculated, machine-learned potential)

4: share 93%. 3: share 4%. 6: share 3%.

---

# Coordination of H by Cl alone, 62 crystal sites

neighbours,share
1,100%